# Relaxed crystal structures (calculated, ±5 kJ/mol per atom)

LaCrS3
Space group Pnma (No. 62), 20 atoms in the conventional cell
Cell: a = 7.766 Å, b = 3.802 Å, c = 13.129 Å
La ×4 at 0.0897 0.2500 0.8292
Cr ×4 at 0.3426 0.2500 0.0533
S ×4 at 0.4832 0.2500 0.8927
S ×4 at 0.3358 0.2500 0.4962
S ×4 at 0.3043 0.7500 0.7122
Volume 96.9 Å³ per formula unit, formation energy -841 kJ/mol

---

LaCrSb3
Space group Pbcm (No. 57), 20 atoms in the conventional cell
Cell: a = 13.254 Å, b = 6.172 Å, c = 6.112 Å
La ×4 at 0.1910 0.9966 0.7500
Cr ×4 at 0.5900 0.7500 0.5000
Sb ×4 at 0.4358 0.8916 0.7500
Sb ×4 at 0.2832 0.4998 0.7500
Sb ×4 at 0.9986 0.7500 0.5000
Volume 125.0 Å³ per formula unit, formation energy -301 kJ/mol

---

LaCrSe3
Space group Pnma (No. 62), 20 atoms in the conventional cell
Cell: a = 8.106 Å, b = 3.969 Å, c = 13.734 Å
La ×4 at 0.0945 0.2500 0.3289
Cr ×4 at 0.3413 0.2500 0.5525
Se ×4 at 0.1916 0.2500 0.7120
Se ×4 at 0.3402 0.2500 0.9967
Se ×4 at 0.4838 0.2500 0.3913
Volume 110.5 Å³ per formula unit, formation energy -747 kJ/mol

---

Li3Cr
Space group Fm-3m (No. 225), 16 atoms in the conventional cell
Cell: a = 6.655 Å
Li ×4 at 0.5000 0.5000 0.5000
Li ×8 at 0.7500 0.7500 0.7500
Cr ×4 at 0.5000 0.5000 0.0000
Volume 73.7 Å³ per formula unit, formation energy 141 kJ/mol
Same arrangement of atoms: OsGe3, Ru3Cl, NaHg3, Na3Ca